# Relaxed crystal structures (computed, ±0.03 eV per atom)

Li9Co5Mn2O16
Space group P2 (No. 3), 32 atoms in the conventional cell
Cell: a = 5.694 Å, b = 5.602 Å, c = 7.986 Å, β = 91.09 °
Li ×2 at 0.2467 0.9945 0.7599; neighbours 6 O at 2.04–2.16 Å
Li ×1 at 0.5000 0.7366 0.0000; neighbours 6 O at 2.05–2.12 Å
Li ×1 at 0.0000 0.7478 0.5000; neighbours 6 O at 1.97–2.10 Å
Li ×2 at 0.2447 0.5058 0.7623; neighbours 6 O at 2.00–2.18 Å
Li ×1 at 0.0000 0.2571 0.5000; neighbours 6 O at 2.07–2.10 Å
Li ×1 at 0.5000 0.2569 0.0000; neighbours 6 O at 1.98–2.10 Å
Li ×1 at 0.0000 0.7415 0.0000; neighbours 6 O at 1.97–2.04 Å
Mn ×2 at 0.7534 0.9972 0.7555; neighbours 6 O at 1.83–1.96 Å
Co ×2 at 0.2494 0.5013 0.2484; neighbours 6 O at 1.89–1.93 Å
Co ×1 at 0.5000 0.2519 0.5000; neighbours 6 O at 1.90 Å
Co ×1 at 0.0000 0.2510 0.0000; neighbours 6 O at 1.90–1.94 Å
Co ×1 at 0.5000 0.7508 0.5000; neighbours 6 O at 1.90–1.92 Å
O ×2 at 0.5200 0.2493 0.7382; neighbours 2 Co at 1.90–1.93 Å, 1 Mn at 1.94 Å, 3 Li at 2.10–2.14 Å
O ×2 at 0.7569 0.0083 0.9851; neighbours 1 Mn at 1.83 Å, 1 Co at 1.94 Å, 4 Li at 2.02–2.12 Å
O ×2 at 0.2708 0.0029 0.4898; neighbours 2 Co at 1.91 Å, 1 Mn at 1.96 Å, 3 Li at 2.10–2.16 Å
O ×2 at 0.5200 0.7513 0.7401; neighbours 1 Mn at 1.92 Å, 2 Co at 1.92 Å, 3 Li at 2.08–2.10 Å
O ×2 at 0.0234 0.7551 0.2539; neighbours 1 Mn at 1.86 Å, 1 Co at 1.92 Å, 4 Li at 1.97–2.07 Å
O ×2 at 0.2732 0.5011 0.4904; neighbours 3 Co at 1.90–1.93 Å, 3 Li at 2.07–2.18 Å
O ×2 at 0.7618 0.4873 0.9875; neighbours 2 Co at 1.89 Å, 4 Li at 1.97–2.05 Å
O ×2 at 0.0200 0.2492 0.2409; neighbours 1 Mn at 1.91 Å, 2 Co at 1.92 Å, 3 Li at 2.07 Å
Volume 254.7 Å³ per formula unit, formation energy -61.05 eV per formula unit

---

Li4Co2MnO7
Space group P1 (No. 1), 28 atoms in the conventional cell
Cell: a = 2.830 Å, b = 7.996 Å, c = 10.407 Å, α = 78.14 °, β = 83.15 °, γ = 89.83 °
Li ×1 at 0.9485 0.6993 0.6283; neighbours 6 O at 2.00–2.25 Å
Li ×1 at 0.6251 0.5771 0.2275; neighbours 6 O at 1.91–2.23 Å
Li ×1 at 0.3952 0.4284 0.7653; neighbours 6 O at 1.86–2.46 Å
Li ×1 at 0.5033 0.9991 0.5016; neighbours 6 O at 1.97–2.15 Å
Li ×1 at 0.1928 0.8585 0.0773; neighbours 6 O at 2.06–2.27 Å
Li ×1 at 0.0568 0.3036 0.3796; neighbours 6 O at 1.97–2.30 Å
Li ×1 at 0.8044 0.1400 0.9182; neighbours 6 O at 1.99–2.30 Å
Li ×1 at 0.5042 0.5016 0.5015; neighbours 6 O at 2.03–2.06 Å
Mn ×1 at 0.7919 0.6463 0.9222; neighbours 6 O at 1.86–2.14 Å
Mn ×1 at 0.1843 0.3530 0.0771; neighbours 6 O at 1.89–1.93 Å
Co ×1 at 0.9409 0.2190 0.6410; neighbours 6 O at 1.82–1.96 Å
Co ×1 at 0.6261 0.0700 0.2178; neighbours 6 O at 1.88–1.95 Å
Co ×1 at 0.3798 0.9302 0.7820; neighbours 6 O at 1.89–1.96 Å
Co ×1 at 0.0662 0.7810 0.3584; neighbours 6 O at 1.82–1.97 Å
O ×1 at 0.4034 0.6854 0.7876; neighbours 2 Mn at 1.86–2.07 Å, 1 Co at 1.95 Å, 3 Li at 2.11–2.20 Å
O ×1 at 0.0690 0.5547 0.3545; neighbours 1 Co at 1.82 Å, 5 Li at 1.91–2.06 Å
O ×1 at 0.7429 0.3862 0.9488; neighbours 3 Mn at 1.91–2.04 Å, 3 Li at 2.06–2.46 Å
O ×1 at 0.9344 0.9710 0.6573; neighbours 3 Co at 1.90–1.96 Å, 3 Li at 2.12–2.25 Å
O ×1 at 0.6242 0.8329 0.2253; neighbours 3 Co at 1.88–1.96 Å, 3 Li at 2.04–2.07 Å
O ×1 at 0.4960 0.2417 0.5171; neighbours 2 Co at 1.89 Å, 4 Li at 1.98–2.05 Å
O ×1 at 0.1846 0.1149 0.0860; neighbours 1 Mn at 1.89 Å, 2 Co at 1.94 Å, 3 Li at 2.07–2.30 Å
O ×1 at 0.5119 0.7591 0.4816; neighbours 2 Co at 1.89 Å, 4 Li at 1.97–2.06 Å
O ×1 at 0.1713 0.5936 0.0648; neighbours 3 Mn at 1.90–2.14 Å, 3 Li at 2.14–2.23 Å
O ×1 at 0.9440 0.4457 0.6450; neighbours 1 Co at 1.82 Å, 5 Li at 1.86–2.04 Å
O ×1 at 0.0719 0.0306 0.3418; neighbours 3 Co at 1.89–1.97 Å, 3 Li at 2.15–2.30 Å
O ×1 at 0.8183 0.8917 0.9152; neighbours 2 Co at 1.95 Å, 1 Mn at 1.95 Å, 3 Li at 1.99–2.27 Å
O ×1 at 0.6287 0.3163 0.2042; neighbours 2 Mn at 1.91 Å, 1 Co at 1.95 Å, 3 Li at 2.15–2.29 Å
O ×1 at 0.3797 0.1690 0.7730; neighbours 3 Co at 1.89–1.96 Å, 3 Li at 2.02–2.06 Å
Volume 114.4 Å³ per formula unit, formation energy -25.88 eV per formula unit

---

Li7CoMn4O12
Space group Pm (No. 6), 24 atoms in the conventional cell
Cell: a = 5.721 Å, b = 2.816 Å, c = 13.322 Å, β = 102.16 °
Li ×1 at 0.3449 0.5000 0.1712; neighbours 6 O at 1.99–2.33 Å
Li ×1 at 0.9832 0.5000 0.4756; neighbours 5 O at 1.94–2.14 Å
Li ×1 at 0.6695 0.5000 0.8434; neighbours 5 O at 2.01–2.11 Å
Li ×1 at 0.1765 0.0000 0.3386; neighbours 6 O at 2.00–2.48 Å
Li ×1 at 0.8281 0.0000 0.6487; neighbours 5 O at 1.98–2.11 Å
Li ×1 at 0.5106 0.0000 0.0196; neighbours 6 O at 1.92–2.42 Å
Li ×1 at 0.6579 0.0000 0.3307; neighbours 6 O at 1.98–2.17 Å
Mn ×1 at 0.0003 0.0000 0.0084; neighbours 6 O at 1.82–2.06 Å, 2 Mn at 2.82 Å
Mn ×1 at 0.4966 0.5000 0.4854; neighbours 6 O at 1.76–2.17 Å, 2 Mn at 2.82 Å
Mn ×1 at 0.3282 0.0000 0.6594; neighbours 6 O at 1.93–2.27 Å, 2 Mn at 2.82 Å
Mn ×1 at 0.1741 0.5000 0.8377; neighbours 6 O at 1.92–2.23 Å, 2 Mn at 2.82 Å
Co ×1 at 0.8309 0.5000 0.1923; neighbours 6 O at 1.76–2.55 Å
O ×1 at 0.2263 0.5000 0.0056; neighbours 3 Mn at 1.92–2.19 Å, 3 Li at 2.13–2.17 Å
O ×1 at 0.9232 0.5000 0.3266; neighbours 1 Co at 1.76 Å, 5 Li at 1.94–2.08 Å
O ×1 at 0.5558 0.5000 0.6516; neighbours 3 Mn at 1.94–2.17 Å, 2 Li at 2.11 Å
O ×1 at 0.0575 0.0000 0.1484; neighbours 1 Mn at 1.82 Å, 2 Co at 2.08 Å, 3 Li at 2.14–2.48 Å
O ×1 at 0.7249 0.0000 0.4971; neighbours 2 Mn at 1.90 Å, 4 Li at 1.98–2.17 Å
O ×1 at 0.4002 0.0000 0.8337; neighbours 3 Mn at 1.92–2.27 Å, 3 Li at 2.07–2.42 Å
O ×1 at 0.4279 0.5000 0.3502; neighbours 1 Mn at 1.76 Å, 5 Li at 1.98–2.33 Å
O ×1 at 0.1017 0.5000 0.6668; neighbours 3 Mn at 1.93–2.23 Å, 2 Li at 2.08 Å
O ×1 at 0.7741 0.5000 0.9974; neighbours 2 Mn at 1.90 Å, 3 Li at 2.01–2.13 Å, 1 Co at 2.55 Å
O ×1 at 0.2709 0.0000 0.4944; neighbours 3 Mn at 1.93–2.15 Å, 3 Li at 2.03–2.14 Å
O ×1 at 0.9480 0.0000 0.8504; neighbours 3 Mn at 1.94–2.06 Å, 2 Li at 2.11 Å
O ×1 at 0.5887 0.0000 0.1668; neighbours 4 Li at 1.92–2.14 Å, 2 Co at 1.95 Å
Volume 209.8 Å³ per formula unit, formation energy -49.23 eV per formula unit

---

Li9Co5Mn2O16
Space group P1 (No. 1), 32 atoms in the conventional cell
Cell: a = 4.946 Å, b = 5.603 Å, c = 9.758 Å, α = 89.88 °, β = 80.78 °, γ = 73.51 °
Li ×1 at 0.5007 0.1270 0.8618; neighbours 6 O at 2.02–2.18 Å
Li ×1 at 0.5083 0.8679 0.6164; neighbours 6 O at 1.97–2.21 Å
Li ×1 at 0.4976 0.6297 0.3923; neighbours 6 O at 1.98–2.24 Å
Li ×1 at 0.4952 0.3779 0.1261; neighbours 6 O at 1.96–2.10 Å
Li ×1 at 0.5048 0.6205 0.8652; neighbours 6 O at 1.92–2.15 Å
Li ×1 at 0.4951 0.3831 0.6173; neighbours 6 O at 2.02–2.17 Å
Li ×1 at 0.4906 0.1281 0.3912; neighbours 6 O at 1.96–2.27 Å
Li ×1 at 0.5034 0.8704 0.1304; neighbours 6 O at 2.04–2.11 Å
Li ×1 at 0.9996 0.5052 0.5057; neighbours 6 O at 1.97–2.09 Å
Mn ×1 at 0.0018 0.9974 0.9972; neighbours 6 O at 1.87–1.92 Å
Mn ×1 at 0.9962 0.2559 0.2578; neighbours 6 O at 1.81–2.02 Å
Co ×1 at 0.0012 0.7471 0.7471; neighbours 6 O at 1.88–1.98 Å
Co ×1 at 0.0007 0.4982 0.9991; neighbours 6 O at 1.89–1.93 Å
Co ×1 at 0.0008 0.2512 0.7469; neighbours 6 O at 1.87–1.98 Å
Co ×1 at 0.0019 0.9989 0.5007; neighbours 6 O at 1.90–1.96 Å
Co ×1 at 0.9980 0.7496 0.2519; neighbours 6 O at 1.86–1.98 Å
O ×1 at 0.7779 0.3018 0.9379; neighbours 1 Mn at 1.90 Å, 2 Co at 1.92–1.98 Å, 3 Li at 2.09–2.12 Å
O ×1 at 0.7853 0.0534 0.6837; neighbours 3 Co at 1.90 Å, 3 Li at 2.02–2.16 Å
O ×1 at 0.7746 0.8185 0.4277; neighbours 2 Co at 1.86–1.92 Å, 4 Li at 1.97–2.05 Å
O ×1 at 0.7802 0.5541 0.1844; neighbours 1 Mn at 1.92 Å, 2 Co at 1.92 Å, 3 Li at 2.04–2.24 Å
O ×1 at 0.7791 0.8060 0.9377; neighbours 1 Mn at 1.89 Å, 2 Co at 1.92–1.98 Å, 3 Li at 2.10–2.14 Å
O ×1 at 0.7731 0.5562 0.6950; neighbours 2 Co at 1.88 Å, 4 Li at 1.92–2.12 Å
O ×1 at 0.7701 0.2995 0.4267; neighbours 1 Mn at 1.81 Å, 1 Co at 1.96 Å, 4 Li at 1.96–2.09 Å
O ×1 at 0.7795 0.0559 0.1808; neighbours 2 Mn at 1.92–1.98 Å, 1 Co at 1.94 Å, 3 Li at 2.05–2.27 Å
O ×1 at 0.2229 0.9439 0.8195; neighbours 1 Mn at 1.87 Å, 2 Co at 1.96 Å, 3 Li at 2.02–2.21 Å
O ×1 at 0.2275 0.7059 0.5701; neighbours 2 Co at 1.88–1.90 Å, 4 Li at 1.97–2.02 Å
O ×1 at 0.2272 0.4388 0.3028; neighbours 1 Mn at 1.84 Å, 1 Co at 1.90 Å, 4 Li at 1.96–2.21 Å
O ×1 at 0.2215 0.1900 0.0634; neighbours 2 Mn at 1.91–2.02 Å, 1 Co at 1.93 Å, 3 Li at 2.10–2.18 Å
O ×1 at 0.2162 0.4446 0.8175; neighbours 3 Co at 1.89–1.92 Å, 3 Li at 2.03–2.17 Å
O ×1 at 0.2275 0.1818 0.5708; neighbours 2 Co at 1.87–1.91 Å, 4 Li at 1.98–2.07 Å
O ×1 at 0.2196 0.9467 0.3131; neighbours 1 Mn at 1.90 Å, 2 Co at 1.92–1.95 Å, 3 Li at 2.05–2.14 Å
O ×1 at 0.2220 0.6947 0.0618; neighbours 1 Mn at 1.90 Å, 2 Co at 1.92–1.98 Å, 3 Li at 2.07–2.15 Å
Volume 255.7 Å³ per formula unit, formation energy -60.55 eV per formula unit

---

Li4Co2MnO7
Space group P1 (No. 1), 28 atoms in the conventional cell
Cell: a = 2.839 Å, b = 4.971 Å, c = 16.282 Å, α = 88.19 °, β = 86.01 °, γ = 89.52 °
Li ×1 at 0.8946 0.6438 0.1393; neighbours 6 O at 1.98–2.17 Å
Li ×1 at 0.3329 0.7785 0.2923; neighbours 6 O at 1.99–2.20 Å
Li ×1 at 0.7675 0.9069 0.4431; neighbours 6 O at 1.86–2.36 Å
Li ×1 at 0.2194 0.0625 0.5688; neighbours 6 O at 2.09–2.28 Å
Li ×1 at 0.6786 0.2268 0.7082; neighbours 6 O at 1.93–2.26 Å
Li ×1 at 0.1038 0.3614 0.8516; neighbours 6 O at 2.05–2.12 Å
Li ×1 at 0.5286 0.5053 0.9925; neighbours 6 O at 2.00–2.38 Å
Li ×1 at 0.7139 0.5752 0.5696; neighbours 6 O at 1.98–2.10 Å
Mn ×1 at 0.0046 0.0038 0.9987; neighbours 6 O at 1.88–2.17 Å
Mn ×1 at 0.8390 0.2827 0.2874; neighbours 6 O at 1.86–1.95 Å
Co ×1 at 0.3977 0.1379 0.1442; neighbours 6 O at 1.91–1.94 Å
Co ×1 at 0.2780 0.4257 0.4333; neighbours 6 O at 1.82–2.05 Å
Co ×1 at 0.1540 0.7162 0.7110; neighbours 6 O at 1.77–1.97 Å
Co ×1 at 0.5984 0.8646 0.8551; neighbours 6 O at 1.88–1.96 Å
O ×1 at 0.4102 0.8365 0.0741; neighbours 2 Mn at 1.91–2.17 Å, 1 Co at 1.91 Å, 3 Li at 1.98–2.16 Å
O ×1 at 0.8722 0.9897 0.2118; neighbours 2 Co at 1.93 Å, 1 Mn at 1.93 Å, 3 Li at 2.11–2.20 Å
O ×1 at 0.3167 0.1262 0.3492; neighbours 2 Mn at 1.89 Å, 3 Li at 1.99–2.36 Å, 1 Co at 2.05 Å
O ×1 at 0.7565 0.2634 0.4921; neighbours 2 Co at 1.88 Å, 4 Li at 1.97–2.14 Å
O ×1 at 0.1958 0.4233 0.6521; neighbours 1 Co at 1.77 Å, 5 Li at 1.93–2.28 Å
O ×1 at 0.6248 0.5763 0.7825; neighbours 3 Co at 1.88–1.95 Å, 3 Li at 2.08–2.15 Å
O ×1 at 0.0691 0.7081 0.9241; neighbours 1 Mn at 1.94 Å, 2 Co at 1.95–1.96 Å, 3 Li at 2.02–2.12 Å
O ×1 at 0.3655 0.4349 0.2190; neighbours 2 Mn at 1.94 Å, 1 Co at 1.94 Å, 3 Li at 2.11–2.17 Å
O ×1 at 0.8076 0.5724 0.3568; neighbours 1 Mn at 1.86 Å, 2 Co at 2.01 Å, 3 Li at 2.02–2.21 Å
O ×1 at 0.2481 0.7260 0.4950; neighbours 1 Co at 1.82 Å, 5 Li at 1.86–2.09 Å
O ×1 at 0.6867 0.8802 0.6525; neighbours 2 Co at 1.86–1.91 Å, 4 Li at 1.97–2.15 Å
O ×1 at 0.1216 0.0076 0.7903; neighbours 3 Co at 1.89–1.97 Å, 3 Li at 2.05–2.26 Å
O ×1 at 0.5915 0.1718 0.9270; neighbours 2 Mn at 1.88–2.13 Å, 1 Co at 1.95 Å, 3 Li at 2.00–2.11 Å
O ×1 at 0.9228 0.2924 0.0786; neighbours 2 Co at 1.92 Å, 1 Mn at 1.97 Å, 3 Li at 2.03–2.38 Å
Volume 114.6 Å³ per formula unit, formation energy -25.81 eV per formula unit

---

Li4Co2MnO7
Space group Cm (No. 8), 56 atoms in the conventional cell
Cell: a = 4.962 Å, b = 2.798 Å, c = 33.585 Å, β = 94.16 °
Li ×2 at 0.3578 0.0000 0.0689; neighbours 6 O at 2.07–2.09 Å
Li ×2 at 0.5334 0.5000 0.2156; neighbours 6 O at 2.04–2.12 Å
Li ×2 at 0.2505 0.5000 0.3565; neighbours 6 O at 2.01–2.28 Å
Li ×2 at 0.5013 0.0000 0.5051; neighbours 6 O at 2.01–2.28 Å
Li ×2 at 0.7219 0.5000 0.6464; neighbours 6 O at 2.05–2.14 Å
Li ×2 at 0.4531 0.5000 0.7848; neighbours 6 O at 2.07–2.12 Å
Li ×2 at 0.6829 0.0000 0.9226; neighbours 6 O at 2.06–2.12 Å
Li ×2 at 0.6260 0.5000 0.4309; neighbours 6 O at 2.09–2.11 Å
Mn ×2 at 0.5216 0.5000 0.9958; neighbours 6 O at 1.92–2.18 Å, 2 Mn at 2.80 Å
Mn ×2 at 0.1934 0.5000 0.1417; neighbours 6 O at 1.91–2.18 Å, 2 Mn at 2.80 Å
Co ×2 at 0.3971 0.0000 0.2834; neighbours 6 O at 1.90–1.94 Å
Co ×2 at 0.3555 0.5000 0.5782; neighbours 6 O at 1.90–1.94 Å
Co ×2 at 0.5867 0.0000 0.7161; neighbours 6 O at 1.91–1.93 Å
Co ×2 at 0.8191 0.5000 0.8540; neighbours 6 O at 1.92–1.93 Å
O ×2 at 0.1660 0.5000 0.0300; neighbours 3 Mn at 1.92–2.18 Å, 3 Li at 2.08 Å
O ×2 at 0.3391 0.0000 0.1755; neighbours 3 Mn at 1.91–2.16 Å, 3 Li at 2.10–2.12 Å
O ×2 at 0.5800 0.5000 0.3127; neighbours 3 Co at 1.90 Å, 3 Li at 2.16–2.28 Å
O ×2 at 0.3128 0.5000 0.4703; neighbours 6 Li at 2.01–2.11 Å
O ×2 at 0.5387 0.0000 0.6087; neighbours 3 Co at 1.92 Å, 3 Li at 2.05–2.09 Å
O ×2 at 0.7699 0.5000 0.7463; neighbours 3 Co at 1.92 Å, 3 Li at 2.07–2.11 Å
O ×2 at 0.5024 0.5000 0.8842; neighbours 3 Co at 1.92 Å, 3 Li at 2.06–2.12 Å
O ×2 at 0.5489 0.5000 0.1072; neighbours 3 Mn at 1.92–2.18 Å, 3 Li at 2.07 Å
O ×2 at 0.2139 0.5000 0.2528; neighbours 3 Co at 1.92 Å, 3 Li at 2.04–2.09 Å
O ×2 at 0.4390 0.0000 0.3915; neighbours 6 Li at 2.01–2.11 Å
O ×2 at 0.6726 0.5000 0.5490; neighbours 3 Co at 1.90 Å, 3 Li at 2.16–2.28 Å
O ×2 at 0.4035 0.5000 0.6862; neighbours 3 Co at 1.91 Å, 3 Li at 2.09–2.14 Å
O ×2 at 0.6359 0.0000 0.8239; neighbours 3 Co at 1.92 Å, 3 Li at 2.08–2.12 Å
O ×2 at 0.8770 0.5000 0.9616; neighbours 3 Mn at 1.92–2.17 Å, 3 Li at 2.07–2.10 Å
Volume 116.2 Å³ per formula unit, formation energy -24.96 eV per formula unit